## Relaxed crystal structures (calculated, from a machine-learned potential, ±0.03 eV per atom)

### CuAlO2
Space group P6_3/mmc (No. 194), 8 atoms in the conventional cell
Cell: a = 2.844 Å, c = 11.259 Å
Al ×2 at 0.0000 0.0000 0.0000; neighbours 6 O at 1.90 Å
Cu ×2 at 0.6667 0.3333 0.7500; neighbours 2 O at 1.85 Å
O ×4 at 0.3333 0.6667 0.4147; neighbours 1 Cu at 1.85 Å, 3 Al at 1.90 Å
Volume 39.4 Å³ per formula unit, formation energy −9.78 eV per formula unit
Same arrangement of atoms: GaAuO2, AgRhO2, CuVO2, AgCoO2

---

### CuAl2O4
Space group Cm (No. 8), 84 atoms in the conventional cell
Cell: a = 9.733 Å, b = 5.732 Å, c = 14.006 Å, β = 90.81 °
Al ×4 at 0.4140 0.7536 0.1672; neighbours 6 O at 1.86–2.00 Å
Al ×2 at 0.1691 0.0000 0.1662; neighbours 6 O at 1.86–1.98 Å
Al ×4 at 0.5944 0.2529 0.5009; neighbours 6 O at 1.85–2.02 Å
Al ×2 at 0.6673 0.0000 0.2870; neighbours 4 O at 1.78–1.84 Å
Al ×2 at 0.6668 0.0000 0.6664; neighbours 6 O at 1.89 Å
Al ×2 at 0.8461 0.0000 0.5021; neighbours 6 O at 1.86–2.03 Å
Al ×4 at 0.7375 0.7498 0.8323; neighbours 6 O at 1.89–1.95 Å
Al ×2 at 0.4914 0.0000 0.8296; neighbours 6 O at 1.87–1.98 Å
Al ×2 at 0.9897 0.0000 0.9561; neighbours 4 O at 1.77–1.86 Å
Cu ×2 at 0.6617 0.0000 0.0422; neighbours 4 O at 1.84–1.97 Å
Cu ×2 at 0.3298 0.0000 0.0005; neighbours 6 O at 1.94–2.20 Å
Cu ×2 at 0.3420 0.0000 0.3790; neighbours 4 O at 1.83–1.97 Å
Cu ×2 at 0.9923 0.0000 0.7066; neighbours 4 O at 1.89–1.94 Å
Cu ×2 at 0.0067 0.0000 0.3369; neighbours 6 O at 1.95–2.19 Å
Cu ×2 at 0.3362 0.0000 0.6203; neighbours 4 O at 1.92–2.06 Å
O ×4 at 0.2550 0.2222 0.0908; neighbours 2 Al at 1.86 Å, 2 Cu at 1.94 Å
O ×2 at 0.3354 0.0000 0.2383; neighbours 3 Al at 1.90 Å, 1 Cu at 1.97 Å
O ×2 at 0.4955 0.0000 0.1027; neighbours 2 Cu at 1.84–2.14 Å, 2 Al at 1.86 Å
O ×4 at 0.4334 0.7226 0.4278; neighbours 2 Al at 1.86 Å, 2 Cu at 1.94 Å
O ×4 at 0.5809 0.7349 0.2445; neighbours 3 Al at 1.83–1.94 Å, 1 Cu at 2.01 Å
O ×2 at 0.9969 0.0000 0.0890; neighbours 4 Al at 1.86–2.00 Å
O ×2 at 0.0158 0.0000 0.5729; neighbours 1 Cu at 1.89 Å, 3 Al at 1.91 Å
O ×2 at 0.1758 0.0000 0.4388; neighbours 2 Cu at 1.83–2.16 Å, 2 Al at 1.85 Å
O ×2 at 0.8333 0.0000 0.2350; neighbours 3 Al at 1.78–1.91 Å, 1 Cu at 2.19 Å
O ×4 at 0.7520 0.2110 0.5815; neighbours 3 Al at 1.89–1.91 Å, 1 Cu at 1.92 Å
O ×4 at 0.5820 0.2150 0.7498; neighbours 3 Al at 1.89 Å, 1 Cu at 1.94 Å
O ×2 at 0.6746 0.0000 0.4185; neighbours 4 Al at 1.84–2.03 Å
O ×2 at 0.5251 0.0000 0.5729; neighbours 3 Al at 1.89 Å, 1 Cu at 1.96 Å
O ×2 at 0.6582 0.0000 0.9015; neighbours 3 Al at 1.90 Å, 1 Cu at 1.97 Å
O ×2 at 0.8093 0.0000 0.7594; neighbours 3 Al at 1.89 Å, 1 Cu at 1.94 Å
O ×4 at 0.4050 0.2410 0.9103; neighbours 3 Al at 1.81–1.98 Å, 1 Cu at 2.02 Å
O ×2 at 0.3206 0.0000 0.7666; neighbours 3 Al at 1.87–1.89 Å, 1 Cu at 2.06 Å
O ×2 at 0.1524 0.0000 0.9016; neighbours 3 Al at 1.77–1.92 Å, 1 Cu at 2.20 Å
Volume 65.1 Å³ per formula unit, formation energy −18.68 eV per formula unit